# Crystal structures (calculated, ±0.05 eV/atom)

### Li4NbV3O8
Space group P1 (No. 1), 16 atoms in the conventional cell
Cell: a = 5.729 Å, b = 5.733 Å, c = 5.940 Å, α = 61.65 °, β = 61.56 °, γ = 60.13 °
Li ×1 at 0.4968 0.5054 0.4909
Li ×1 at 0.0100 0.9985 0.4874
Li ×1 at 0.4993 0.9911 0.5227
Li ×1 at 0.0066 0.5029 0.4959
Nb ×1 at 0.9761 0.0062 0.9983
V ×1 at 0.5072 0.4707 0.9981
V ×1 at 0.9956 0.5052 0.0020
V ×1 at 0.5199 0.0178 0.9998
O ×1 at 0.2480 0.2537 0.2421
O ×1 at 0.7455 0.7465 0.2567
O ×1 at 0.2593 0.7585 0.2211
O ×1 at 0.7353 0.7411 0.7820
O ×1 at 0.7515 0.2555 0.2407
O ×1 at 0.2437 0.2437 0.7738
O ×1 at 0.7587 0.2616 0.7231
O ×1 at 0.2465 0.7416 0.7652
Volume 141.3 Å³ per formula unit, formation energy -2.488 eV/atom

### AgGaP2Se6
Space group Pbca (No. 61), 80 atoms in the conventional cell
Cell: a = 7.420 Å, b = 12.097 Å, c = 22.484 Å
Ga ×8 at 0.7315 0.8650 0.8419
Ag ×8 at 0.8528 0.9065 0.0146
P ×8 at 0.5421 0.9005 0.3435
P ×8 at 0.7611 0.8695 0.4122
Se ×8 at 0.3748 0.0367 0.0691
Se ×8 at 0.5364 0.2674 0.3663
Se ×8 at 0.6787 0.4908 0.1197
Se ×8 at 0.8138 0.0072 0.7726
Se ×8 at 0.6561 0.6986 0.9937
Se ×8 at 0.0322 0.2648 0.8088
Volume 252.3 Å³ per formula unit, formation energy -0.296 eV/atom

### Mn2TeSO8
Space group Pbcm (No. 57), 48 atoms in the conventional cell
Cell: a = 7.340 Å, b = 9.590 Å, c = 8.366 Å
Mn ×8 at 0.8184 0.4152 0.0496
Te ×4 at 0.1471 0.2244 0.2500
S ×4 at 0.4456 0.5372 0.2500
O ×4 at 0.6268 0.4646 0.2500
O ×4 at 0.9424 0.3429 0.2500
O ×4 at 0.4755 0.6842 0.2500
O ×4 at 0.7297 0.2500 0.0000
O ×8 at 0.0699 0.1049 0.0829
O ×8 at 0.6580 0.5140 0.8916
Volume 147.2 Å³ per formula unit, formation energy -1.616 eV/atom

### Gd2Rh12P7
Space group P-3 (No. 147), 21 atoms in the conventional cell
Cell: a = 9.506 Å, c = 3.820 Å
Gd ×2 at 0.3333 0.6667 0.2508
P ×1 at 0.0000 0.0000 0.5000
P ×6 at 0.4050 0.1181 0.2467
Rh ×6 at 0.4474 0.3815 0.2494
Rh ×6 at 0.1497 0.8895 0.2488
Volume 299.0 Å³ per formula unit, formation energy -0.958 eV/atom
Same arrangement of atoms: Ho2Rh12As7, Nd2Rh12P7, Sr2Rh12P7, Y2Rh12As7

### LiPd2Sn
Space group Fm-3m (No. 225), 16 atoms in the conventional cell
Cell: a = 6.227 Å
Li ×4 at 0.5000 0.0000 0.0000
Sn ×4 at 0.5000 0.5000 0.0000
Pd ×8 at 0.2500 0.7500 0.7500
Volume 60.4 Å³ per formula unit, formation energy -0.701 eV/atom
Same arrangement of atoms: Ti2CoRh, V2TcRe, Ti2OsCo, LiTm2Ru

### CrUO9
Space group P1 (No. 1), 44 atoms in the conventional cell
Cell: a = 7.255 Å, b = 7.616 Å, c = 12.573 Å, α = 87.04 °, β = 89.71 °, γ = 89.04 °
U ×1 at 0.2894 0.4777 0.1613
U ×1 at 0.7939 0.5201 0.8383
U ×1 at 0.3371 0.0081 0.6733
U ×1 at 0.8462 0.9950 0.3278
Cr ×1 at 0.7716 0.3699 0.1201
Cr ×1 at 0.2710 0.6298 0.8805
Cr ×1 at 0.8302 0.9065 0.6188
Cr ×1 at 0.3299 0.0967 0.3842
O ×1 at 0.6521 0.0400 0.6304
O ×1 at 0.1653 0.9592 0.3605
O ×1 at 0.2692 0.6586 0.2424
O ×1 at 0.7751 0.3402 0.7569
O ×1 at 0.3577 0.8103 0.6067
O ×1 at 0.8711 0.1945 0.3920
O ×1 at 0.0182 0.0083 0.6510
O ×1 at 0.5314 0.0009 0.3667
O ×1 at 0.9710 0.4448 0.1579
O ×1 at 0.4755 0.5530 0.8472
O ×1 at 0.3103 0.3022 0.0744
O ×1 at 0.8117 0.6948 0.9255
O ×1 at 0.7793 0.3350 0.9910
O ×1 at 0.2648 0.6624 0.0098
O ×1 at 0.6054 0.5131 0.1433
O ×1 at 0.1111 0.4892 0.8510
O ×1 at 0.7310 0.1818 0.1850
O ×1 at 0.2325 0.8197 0.8168
O ×1 at 0.3147 0.2039 0.7412
O ×1 at 0.8209 0.7993 0.2611
O ×1 at 0.8483 0.8493 0.4941
O ×1 at 0.3104 0.1557 0.5087
O ×1 at 0.8036 0.7280 0.6976
O ×1 at 0.3091 0.2740 0.3034
O ×1 at 0.1154 0.0176 0.9836
O ×1 at 0.6160 0.9850 0.0139
O ×1 at 0.0142 0.0279 0.0635
O ×1 at 0.5145 0.9698 0.9353
O ×1 at 0.5993 0.5559 0.3884
O ×1 at 0.1055 0.4730 0.6118
O ×1 at 0.5544 0.4481 0.4642
O ×1 at 0.0206 0.4893 0.5237
O ×1 at 0.5920 0.9857 0.8429
O ×1 at 0.0944 0.0133 0.1549
O ×1 at 0.5880 0.4905 0.5579
O ×1 at 0.1171 0.5216 0.4410
Volume 173.4 Å³ per formula unit, formation energy -1.599 eV/atom

---

# Crystal structure

### Li2CdPb
Space group Fm-3m (No. 225), 16 atoms in the conventional cell
Cell: a = 6.707 Å
Li ×8 at 0.2500 0.7500 0.7500; neighbours 4 Pb at 2.90 Å, 4 Cd at 2.90 Å
Cd ×4 at 0.0000 0.0000 0.0000; neighbours 8 Li at 2.90 Å, 6 Pb at 3.35 Å
Pb ×4 at 0.0000 0.0000 0.5000; neighbours 8 Li at 2.90 Å, 6 Cd at 3.35 Å
Volume 75.4 Å³ per formula unit, formation energy -0.290 eV/atom